Relaxed crystal structures (calculated, ±0.03 eV per atom)

AgPN2O2
Space group P3_121 (No. 152), 18 atoms in the conventional cell
Cell: a = 5.237 Å, c = 10.610 Å
Ag ×3 at 0.6441 0.6441 0.0000; neighbours 2 N at 2.33 Å, 4 O at 2.48–2.58 Å
P ×3 at 0.2492 0.0000 0.8333; neighbours 2 O at 1.48 Å, 2 N at 1.70 Å
N ×6 at 0.5677 0.0366 0.7741; neighbours 1 N at 1.30 Å, 1 P at 1.70 Å, 1 Ag at 2.33 Å
O ×6 at 0.0273 0.7486 0.5272; neighbours 1 P at 1.48 Å, 2 Ag at 2.48–2.58 Å
Volume 84.0 Å³ per formula unit, formation energy -2.11 eV per formula unit

Ag2PdN4O8
Space group P2_1/c (No. 14), 60 atoms in the conventional cell
Cell: a = 7.522 Å, b = 14.773 Å, c = 8.374 Å, β = 123.53 °
Ag ×4 at 0.3511 0.1600 0.9274; neighbours 7 O at 2.35–2.76 Å
Ag ×4 at 0.7770 0.0780 0.5017; neighbours 7 O at 2.46–2.73 Å
Pd ×4 at 0.7970 0.1307 0.9567; neighbours 4 N at 2.01–2.03 Å
N ×4 at 0.0284 0.2221 0.1127; neighbours 2 O at 1.22–1.24 Å, 1 Pd at 2.01 Å
N ×4 at 0.5734 0.0351 0.7980; neighbours 2 O at 1.22–1.25 Å, 1 Pd at 2.03 Å
N ×4 at 0.9478 0.0465 0.1865; neighbours 2 O at 1.23 Å, 1 Pd at 2.03 Å
N ×4 at 0.6387 0.2173 0.7310; neighbours 2 O at 1.23 Å, 1 Pd at 2.03 Å
O ×4 at 0.6404 0.3006 0.7523; neighbours 1 N at 1.24 Å, 2 Ag at 2.44–2.50 Å
O ×4 at 0.5297 0.1862 0.5674; neighbours 1 N at 1.23 Å, 2 Ag at 2.57–2.73 Å
O ×4 at 0.0352 0.0766 0.3502; neighbours 1 N at 1.23 Å, 1 Ag at 2.61 Å
O ×4 at 0.9980 0.2831 0.1976; neighbours 1 N at 1.24 Å, 2 Ag at 2.41–2.58 Å
O ×4 at 0.2029 0.2153 0.1348; neighbours 1 N at 1.22 Å, 2 Ag at 2.66–2.76 Å
O ×4 at 0.9574 0.9640 0.1627; neighbours 1 N at 1.24 Å, 2 Ag at 2.46–2.72 Å
O ×4 at 0.6004 0.9805 0.7037; neighbours 1 N at 1.22 Å, 1 Ag at 2.52 Å
O ×4 at 0.4016 0.0327 0.7891; neighbours 1 N at 1.25 Å, 2 Ag at 2.35–2.61 Å
Volume 194.0 Å³ per formula unit, formation energy -2.81 eV per formula unit

Rb2Ag4Pd3N12O24
Space group P2_1/c (No. 14), 90 atoms in the conventional cell
Cell: a = 7.142 Å, b = 23.826 Å, c = 9.568 Å, β = 130.10 °
Rb ×4 at 0.6976 0.8644 0.5934; neighbours 10 O at 2.85–3.17 Å
Ag ×4 at 0.4329 0.6834 0.3144; neighbours 5 O at 2.37–2.67 Å
Ag ×4 at 0.7466 0.4759 0.3784; neighbours 5 O at 2.35–2.75 Å
Pd ×4 at 0.1592 0.3263 0.2767; neighbours 4 N at 2.01–2.04 Å
Pd ×2 at 0.0000 0.5000 0.0000; neighbours 4 N at 2.02 Å
N ×4 at 0.9969 0.6219 0.6546; neighbours 2 O at 1.23 Å, 1 Pd at 2.03 Å
N ×4 at 0.0952 0.7318 0.7993; neighbours 2 O at 1.23 Å, 1 Pd at 2.01 Å
N ×4 at 0.6805 0.7734 0.2852; neighbours 2 O at 1.23 Å, 1 Pd at 2.03 Å
N ×4 at 0.2181 0.5686 0.1018; neighbours 2 O at 1.23–1.24 Å, 1 Pd at 2.02 Å
N ×4 at 0.9803 0.4966 0.7797; neighbours 2 O at 1.23 Å, 1 Pd at 2.02 Å
N ×4 at 0.5844 0.6147 0.6484; neighbours 2 O at 1.24 Å, 1 Pd at 2.04 Å
O ×4 at 0.1039 0.3884 0.5055; neighbours 1 N at 1.23 Å, 1 Rb at 3.17 Å
O ×4 at 0.1312 0.6149 0.0930; neighbours 1 N at 1.24 Å, 1 Ag at 2.43 Å, 1 Rb at 3.14 Å
O ×4 at 0.1566 0.0220 0.2976; neighbours 1 N at 1.24 Å, 1 Ag at 2.45 Å, 1 Rb at 2.85 Å
O ×4 at 0.5180 0.7902 0.2853; neighbours 1 N at 1.23 Å, 1 Ag at 2.67 Å, 1 Rb at 2.93 Å
O ×4 at 0.9543 0.2725 0.8000; neighbours 1 N at 1.24 Å, 1 Ag at 2.46 Å, 1 Rb at 2.96 Å
O ×4 at 0.4357 0.5642 0.1763; neighbours 1 N at 1.23 Å, 1 Ag at 2.75 Å, 1 Rb at 2.99 Å
O ×4 at 0.4029 0.8901 0.9851; neighbours 1 N at 1.24 Å, 1 Ag at 2.50 Å
O ×4 at 0.6985 0.2260 0.5533; neighbours 1 N at 1.23 Å, 1 Rb at 3.08 Å
O ×4 at 0.2069 0.0118 0.8716; neighbours 1 N at 1.23 Å, 1 Ag at 2.35 Å
O ×4 at 0.7374 0.7771 0.8153; neighbours 1 N at 1.24 Å, 1 Ag at 2.37 Å, 1 Rb at 2.85 Å
O ×4 at 0.8058 0.0991 0.7204; neighbours 1 N at 1.24 Å, 1 Ag at 2.54 Å, 1 Rb at 2.97 Å
O ×4 at 0.6027 0.9145 0.2634; neighbours 1 N at 1.24 Å, 1 Ag at 2.42 Å, 1 Rb at 3.02 Å
Volume 622.7 Å³ per formula unit, formation energy -16.26 eV per formula unit

---

Relaxed crystal structures (±0.7 kcal/mol per atom)

Ag3NSO4
Space group P1 (No. 1), 72 atoms in the conventional cell
Cell: a = 9.538 Å, b = 10.413 Å, c = 10.834 Å, α = 67.44 °, β = 81.58 °, γ = 85.20 °
Ag: neighbours 2 to 5 O at 1.99–2.74 Å, 0 to 2 N at 2.03–2.76 Å
S: neighbours 3 O at 1.45–1.49 Å, 1 N at 1.60–1.65 Å
N: neighbours 1 S at 1.60–1.65 Å, 2 to 4 Ag at 2.03–2.76 Å
O: neighbours 0 to 1 S at 1.45–1.49 Å, 1 to 4 Ag at 1.99–2.74 Å
Volume 122.8 Å³ per formula unit, formation energy -77 kcal/mol

Ag3N3SO3
Space group Pbcm (No. 57), 40 atoms in the conventional cell
Cell: a = 6.126 Å, b = 13.509 Å, c = 6.668 Å
Ag ×4 at 0.1048 0.2040 0.2500
Ag ×8 at 0.6569 0.9235 0.4786
S ×4 at 0.1798 0.8974 0.2500
N ×4 at 0.2970 0.9943 0.2500
N ×4 at 0.4010 0.7897 0.2500
N ×4 at 0.6020 0.8089 0.2500
O ×8 at 0.0645 0.8688 0.4323
O ×4 at 0.3163 0.7058 0.2500
Volume 138.0 Å³ per formula unit, formation energy 21 kcal/mol